Relaxed crystal structures (computed, from a machine-learned potential, ±3 kJ/mol per atom)

### SrO3
Space group P2_1 (No. 4), 8 atoms in the conventional cell
Cell: a = 3.960 Å, b = 5.361 Å, c = 4.889 Å, β = 99.81 °
Sr ×2 at 0.9393 0.9639 0.2772; neighbours 12 O at 2.52–3.31 Å
O ×2 at 0.8642 0.4463 0.1870; neighbours 1 O at 1.45 Å, 4 Sr at 2.52–2.82 Å
O ×2 at 0.4969 0.9921 0.8146; neighbours 2 O at 1.45 Å, 4 Sr at 2.62–3.31 Å
O ×2 at 0.4922 0.6700 0.4096; neighbours 1 O at 1.46 Å, 4 Sr at 2.53–2.73 Å
Volume 51.1 Å³ per formula unit, formation energy -603 kJ/mol

### SrO10
Space group P1 (No. 1), 11 atoms in the conventional cell
Cell: a = 3.848 Å, b = 3.971 Å, c = 10.294 Å, α = 84.46 °, β = 84.99 °, γ = 79.67 °
Sr ×1 at 0.6640 0.7272 0.0675; neighbours 14 O at 2.57–3.16 Å
O ×1 at 0.6767 0.7860 0.7837; neighbours 2 O at 1.47 Å, 1 Sr at 2.90 Å
O ×1 at 0.6165 0.6592 0.3768; neighbours 1 O at 1.21 Å, 1 Sr at 3.16 Å
O ×1 at 0.8457 0.0022 0.6109; neighbours 2 O at 1.47 Å
O ×1 at 0.6181 0.1393 0.7224; neighbours 2 O at 1.47 Å
O ×1 at 0.1953 0.3515 0.1761; neighbours 1 O at 1.33 Å, 3 Sr at 2.58–3.04 Å
O ×1 at 0.0917 0.0503 0.1773; neighbours 1 O at 1.33 Å, 3 Sr at 2.57–3.06 Å
O ×1 at 0.4080 0.5496 0.4569; neighbours 1 O at 1.21 Å
O ×1 at 0.0183 0.7399 0.7060; neighbours 2 O at 1.47 Å
O ×1 at 0.1289 0.0978 0.9611; neighbours 1 O at 1.33 Å, 3 Sr at 2.57–3.04 Å
O ×1 at 0.2368 0.3974 0.9616; neighbours 1 O at 1.33 Å, 3 Sr at 2.57–3.03 Å
Volume 153.6 Å³ per formula unit, formation energy -202 kJ/mol

### SrO
Space group P6_3/mmc (No. 194), 4 atoms in the conventional cell
Cell: a = 4.256 Å, c = 5.123 Å
Sr ×2 at 0.3333 0.6667 0.7500; neighbours 5 O at 2.46–2.56 Å
O ×2 at 0.3333 0.6667 0.2500; neighbours 5 Sr at 2.46–2.56 Å
Volume 40.2 Å³ per formula unit, formation energy -574 kJ/mol
Same arrangement of atoms: AlN, HoO, LaF, ZnN